## Polymorphs of AlFeN2 (calculated, from a machine-learned potential, ±3 kJ/mol)

A) I-42d, 43.8 Å³ per formula unit, relative energy 4.5 kJ/mol; a = 4.450 Å, c = 8.847 Å
   Al (0.000, 0.500, 0.750): 4 N at 1.89 Å
   Fe (0.500, 0.000, 0.750): 4 N at 1.96 Å
   N (0.750, 0.264, 0.875): 2 Al at 1.89 Å, 2 Fe at 1.96 Å

B) Pna2_1, 43.9 Å³ per formula unit, relative energy 0.0 kJ/mol; a = 5.473 Å, b = 6.348 Å, c = 5.057 Å
   Al (0.082, 0.875, 0.003): 4 N at 1.88 Å
   Fe (0.083, 0.376, 0.001): 4 N at 1.96 Å
   N (0.077, 0.882, 0.377): 2 Al at 1.88 Å, 2 Fe at 1.96 Å
   N (0.090, 0.367, 0.390): 2 Al at 1.88 Å, 2 Fe at 1.97 Å

C) Pbca, 44.9 Å³ per formula unit, relative energy 50.1 kJ/mol; a = 5.174 Å, b = 10.559 Å, c = 13.152 Å
   Al (0.144, 0.538, 0.186): 4 N at 1.86–1.89 Å
   Al (0.306, 0.791, 0.062): 4 N at 1.86–1.91 Å
   Fe (0.180, 0.458, 0.440): 4 N at 1.92–2.02 Å, 2 Fe at 2.54–2.60 Å
   Fe (0.302, 0.786, 0.305): 4 N at 1.95–2.10 Å, 1 Fe at 2.54 Å
   N (0.197, 0.978, 0.303): 2 Al at 1.86–1.88 Å, 2 Fe at 1.92–2.10 Å
   N (0.169, 0.782, 0.445): 2 Al at 1.86–1.88 Å, 2 Fe at 1.96–2.02 Å
   N (0.206, 0.961, 0.070): 2 Al at 1.87–1.89 Å, 2 Fe at 1.92–2.00 Å
   N (0.158, 0.716, 0.181): 2 Al at 1.89–1.91 Å, 2 Fe at 1.95–1.99 Å

* * *

## Polymorphs of Na4Al3Si3NO15 (±7 meV/atom)

A) P1, 376.7 Å³ per formula unit, relative energy 0 meV/atom; a = 9.049 Å, b = 9.066 Å, c = 9.186 Å, α = 89.2 °, β = 89.5 °, γ = 88.7 °
   Na: 5 to 9 O at 2.25–3.04 Å
   Al: 4 to 6 O at 1.72–2.03 Å
   Si: 4 O at 1.59–1.66 Å
   N: 0 to 2 O at 1.25–1.26 Å
   O: 0 to 1 Si at 1.59–1.66 Å, 0 to 1 Al at 1.72–2.03 Å, 1 to 3 Na at 2.25–3.04 Å, 0 to 1 O at 1.21–1.51 Å, 0 to 1 N at 1.25–1.26 Å
B) P1, 367.8 Å³ per formula unit, relative energy 28 meV/atom; a = 9.012 Å, b = 9.027 Å, c = 9.042 Å, α = 90.5 °, β = 90.5 °, γ = 90.5 °
   Na: 5 to 8 O at 2.28–3.04 Å
   Al: 4 to 5 O at 1.71–1.93 Å
   Si: 4 to 5 O at 1.60–1.84 Å
   N: 0 to 4 O at 1.34–1.39 Å
   O: 0 to 1 Si at 1.60–1.84 Å, 0 to 1 Al at 1.71–1.93 Å, 1 to 4 Na at 2.28–3.04 Å, 0 to 1 O at 1.53 Å, 0 to 1 N at 1.34–1.39 Å

* * *

## AlRN2, R = Cr, Mn, Fe and Co, space group I-42d (No. 122) (±5 kJ/mol per atom)

compound  a (Å)  c (Å)  energy of formation (kJ/mol)
AlCrN2    4.452  8.755  -304
AlMnN2    4.517  8.657  -297
AlFeN2    4.450  8.847  -262
AlCoN2    4.385  8.743  -165

* * *

## Coordination of Al by N alone, 211 crystal sites

neighbours  share
4           83%
6           7%
3           5%
1           3%
other       1%

* * *

## Lowest-energy products of mixtures of solids, 0 K

2 AlN + 3 Ce = CeAl2 + 2 CeN   -152 ± 60 kJ/mol
SnI4 + Ir: no products of lower energy found
EuBr2 + HgBr2: no products of lower energy found
Cr2Te3 + PtTe2: no products of lower energy found

* * *

## Reaction energies between solids at 0 K

4 AlN + 3 ZrSe2 → 2 Al2Se3 + Zr3N4
Formation energies (kcal/mol): AlN -75.2; ZrSe2 -105.2; Al2Se3 -121.5; Zr3N4 -271.7.
ΔE = 2×(-121.5) + 1×(-271.7) − 4×(-75.2) − 3×(-105.2) ≈ 102 ± 13 kcal/mol

2 YCl3 + La2Se3 → Y2Se3 + 2 LaCl3
Formation energies (kcal/mol): YCl3 -243; La2Se3 -266; Y2Se3 -253; LaCl3 -257.
ΔE = 1×(-253) + 2×(-257) − 2×(-243) − 1×(-266) = -15 ± 9 kcal/mol